Crystal structures (computed, ±1.2 kcal/mol per atom)

### TiNb2W
Space group P4/mmm (No. 123), 4 atoms in the conventional cell
Cell: a = 4.592 Å, c = 3.217 Å
Ti ×1 at 0.5000 0.5000 0.5000
Nb ×2 at 0.5000 0.0000 0.0000
W ×1 at 0.0000 0.0000 0.5000
Volume 67.8 Å³ per formula unit, formation energy 4 kcal/mol
Same arrangement of atoms: VRu2In, Co2AlGa, RuOsAl2, Ta2VRh

### Ti2NbZn
Space group P4/mmm (No. 123), 4 atoms in the conventional cell
Cell: a = 4.064 Å, c = 3.969 Å
Ti ×2 at 0.5000 0.0000 0.0000
Nb ×1 at 0.0000 0.0000 0.5000
Zn ×1 at 0.5000 0.5000 0.5000
Volume 65.6 Å³ per formula unit, formation energy -7 kcal/mol